## Crystal structures (computed, ±0.7 kcal/mol per atom)

Ba3TmIrRuO9
Space group P6_3mc (No. 186), 30 atoms in the conventional cell
Cell: a = 5.841 Å, c = 14.407 Å
Ba ×2 at 0.3333 0.6667 0.9091; neighbours 12 O at 2.89–3.00 Å
Ba ×2 at 0.6667 0.3333 0.0940; neighbours 12 O at 2.89–3.07 Å
Ba ×2 at 0.0000 0.0000 0.2496; neighbours 12 O at 2.92–2.96 Å
Tm ×2 at 0.0000 0.0000 0.0009; neighbours 6 O at 2.15–2.19 Å
Ir ×2 at 0.3333 0.6667 0.1642; neighbours 6 O at 1.96–2.03 Å, 1 Ru at 2.49 Å
Ru ×2 at 0.6667 0.3333 0.8370; neighbours 6 O at 1.92–2.01 Å, 1 Ir at 2.49 Å
O ×6 at 0.0193 0.5096 0.2515; neighbours 1 Ru at 2.01 Å, 1 Ir at 2.03 Å, 4 Ba at 2.89–2.92 Å
O ×6 at 0.6489 0.8244 0.4116; neighbours 1 Ru at 1.92 Å, 1 Tm at 2.19 Å, 4 Ba at 2.92–3.07 Å
O ×6 at 0.3501 0.1751 0.5853; neighbours 1 Ir at 1.96 Å, 1 Tm at 2.15 Å, 4 Ba at 2.92–3.00 Å
Volume 212.9 Å³ per formula unit, formation energy -847 kcal/mol
Same arrangement of atoms: Ba3TbIrRuO9, Ba3HoRuIrO9, Ba3GdIrRuO9, Ba3YIrRuO9

Ba3ZnIrRuO9
Space group P-3m1 (No. 164), 30 atoms in the conventional cell
Cell: a = 5.752 Å, c = 14.182 Å
Ba ×2 at 0.0000 0.0000 0.7488; neighbours 12 O at 2.88–2.92 Å
Ba ×2 at 0.3333 0.6667 0.0896; neighbours 12 O at 2.88–2.94 Å
Ba ×2 at 0.6667 0.3333 0.5871; neighbours 12 O at 2.88–2.93 Å
Zn ×1 at 0.0000 0.0000 0.0000; neighbours 6 O at 2.08 Å
Zn ×1 at 0.0000 0.0000 0.5000; neighbours 6 O at 2.08 Å
Ir ×2 at 0.6667 0.3333 0.3428; neighbours 6 O at 1.92–2.01 Å, 1 Ru at 2.68 Å
Ru ×2 at 0.3333 0.6667 0.8465; neighbours 6 O at 1.89–2.04 Å, 1 Ir at 2.68 Å
O ×6 at 0.4859 0.5141 0.7504; neighbours 1 Ir at 2.01 Å, 1 Ru at 2.04 Å, 4 Ba at 2.88–2.93 Å
O ×6 at 0.1710 0.8290 0.5840; neighbours 1 Ir at 1.92 Å, 1 Zn at 2.08 Å, 4 Ba at 2.88–2.92 Å
O ×6 at 0.8284 0.1716 0.0839; neighbours 1 Ru at 1.89 Å, 1 Zn at 2.08 Å, 4 Ba at 2.88–2.94 Å
Volume 203.2 Å³ per formula unit, formation energy -699 kcal/mol
Same arrangement of atoms: Ba3MgIrRuO9, Ba3YRuPtO9, Ba3NiIrRuO9

## Crystal structures (±1.2 kcal/mol per atom)

### LaRuIrGe2
Space group I-4m2 (No. 119), 10 atoms in the conventional cell
Cell: a = 4.230 Å, c = 10.260 Å
La ×2 at 0.0000 0.5000 0.2500; neighbours 10 Ge at 3.27–3.80 Å, 4 Ru at 3.32 Å, 4 Ir at 3.32 Å, 4 La at 4.23 Å
Ge ×4 at 0.5000 0.0000 0.3800; neighbours 2 Ir at 2.45 Å, 2 Ru at 2.45 Å, 1 Ge at 2.67 Å, 5 La at 3.27–3.80 Å
Ir ×2 at 0.5000 0.5000 0.5000; neighbours 4 Ge at 2.45 Å, 4 Ru at 2.99 Å, 4 La at 3.32 Å
Ru ×2 at 0.0000 0.0000 0.5000; neighbours 4 Ge at 2.45 Å, 4 Ir at 2.99 Å, 4 La at 3.32 Å
Volume 91.8 Å³ per formula unit, formation energy −92 kcal/mol
Same arrangement of atoms: NdFeCoSi2, CeRuCuSi2, CeNiCuSi2, YNiCuSi2

### Rb2Nb2O5
Space group Cm (No. 8), 36 atoms in the conventional cell
Cell: a = 8.058 Å, b = 15.860 Å, c = 5.919 Å, β = 132.44 °
Rb ×4 at 0.2523 0.3727 0.4994; neighbours 10 O at 2.78–3.05 Å
Rb ×4 at 0.7379 0.6277 0.5000; neighbours 10 O at 2.79–3.10 Å
Nb ×4 at 0.7613 0.2504 0.0314; neighbours 6 O at 1.82–2.55 Å
Nb ×2 at 0.7581 0.5000 0.0505; neighbours 4 O at 1.93–1.95 Å
Nb ×2 at 0.2244 0.5000 0.9334; neighbours 4 O at 1.93–1.96 Å
O ×4 at 0.4845 0.7478 0.9779; neighbours 2 Nb at 2.03 Å, 4 Rb at 2.83–3.02 Å
O ×4 at 0.9686 0.2519 0.4477; neighbours 2 Nb at 1.82–2.55 Å, 4 Rb at 2.78–2.84 Å
O ×4 at 0.7423 0.3787 0.9808; neighbours 2 Nb at 1.95–2.05 Å, 4 Rb at 2.82–3.10 Å
O ×4 at 0.2339 0.6222 0.9893; neighbours 2 Nb at 1.96–2.04 Å, 4 Rb at 2.92–3.01 Å
O ×2 at 0.4938 0.5000 0.9994; neighbours 2 Nb at 1.93 Å, 4 Rb at 2.98 Å
O ×2 at 0.9897 0.5000 0.4916; neighbours 2 Nb at 1.93 Å, 4 Rb at 2.89 Å
Volume 139.5 Å³ per formula unit, formation energy −480 kcal/mol

### KEu2Cd2Sb3
Space group Pnma (No. 62), 32 atoms in the conventional cell
Cell: a = 12.510 Å, b = 4.789 Å, c = 16.113 Å
K ×4 at 0.9089 0.2500 0.4542; neighbours 5 Sb at 3.38–3.83 Å, 3 Cd at 3.60–3.82 Å, 4 K at 3.62–4.79 Å, 4 Eu at 4.31–4.64 Å
Eu ×4 at 0.6004 0.2500 0.5759; neighbours 6 Sb at 3.30–3.76 Å, 5 Cd at 3.35–3.73 Å, 6 Eu at 4.04–4.79 Å, 1 K at 4.33 Å
Eu ×4 at 0.8653 0.2500 0.7198; neighbours 6 Sb at 3.27–3.50 Å, 5 Cd at 3.39–4.20 Å, 4 Eu at 4.04–4.79 Å, 3 K at 4.31–4.64 Å
Cd ×4 at 0.8021 0.2500 0.9242; neighbours 4 Sb at 2.86–2.94 Å, 4 Eu at 3.39–3.73 Å, 2 K at 3.60 Å
Cd ×4 at 0.8700 0.2500 0.2192; neighbours 4 Sb at 2.80–3.00 Å, 6 Eu at 3.35–4.20 Å, 1 K at 3.82 Å
Sb ×4 at 0.5795 0.2500 0.3719; neighbours 3 Cd at 2.94–3.00 Å, 5 Eu at 3.30–3.50 Å
Sb ×4 at 0.6238 0.2500 0.8087; neighbours 3 Cd at 2.80–2.91 Å, 3 Eu at 3.27–3.76 Å, 2 K at 3.38 Å
Sb ×4 at 0.2105 0.2500 0.4133; neighbours 2 Cd at 2.86–2.92 Å, 4 Eu at 3.35–3.37 Å, 3 K at 3.54–3.83 Å
Volume 241.3 Å³ per formula unit, formation energy −154 kcal/mol

### Ti3GeC2
Space group P6_3/mmc (No. 194), 12 atoms in the conventional cell
Cell: a = 3.081 Å, c = 17.750 Å
Ti ×4 at 0.6667 0.3333 0.8667; neighbours 3 C at 2.09 Å, 3 Ge at 2.73 Å, 9 Ti at 2.96–3.08 Å
Ti ×2 at 0.0000 0.0000 0.0000; neighbours 6 C at 2.19 Å, 12 Ti at 2.96–3.08 Å
Ge ×2 at 0.0000 0.0000 0.7500; neighbours 6 Ti at 2.73 Å
C ×4 at 0.6667 0.3333 0.4284; neighbours 6 Ti at 2.09–2.19 Å
Volume 72.9 Å³ per formula unit, formation energy −125 kcal/mol
Same arrangement of atoms: Ti3SiC2, Nb3AlC2, Ta3AlC2, Ti3AlC2

### Yb2PtAg
Space group Fm-3m (No. 225), 16 atoms in the conventional cell
Cell: a = 7.019 Å
Yb ×8 at 0.7500 0.2500 0.2500; neighbours 4 Pt at 3.04 Å, 4 Ag at 3.04 Å, 6 Yb at 3.51 Å
Ag ×4 at 0.5000 0.0000 0.5000; neighbours 8 Yb at 3.04 Å, 6 Pt at 3.51 Å
Pt ×4 at 0.0000 0.0000 0.5000; neighbours 8 Yb at 3.04 Å, 6 Ag at 3.51 Å
Volume 86.5 Å³ per formula unit, formation energy −55 kcal/mol
Same arrangement of atoms: Lu2TcCd, LiTiPd2, TaNbW2, Sc2TcIn

### Sr4MgFe2V2As2O6
Space group I4/mmm (No. 139), 34 atoms in the conventional cell
Cell: a = 3.991 Å, c = 31.664 Å
Sr ×4 at 0.5000 0.5000 0.1611; neighbours 4 O at 2.59 Å, 4 As at 3.14 Å
Sr ×4 at 0.5000 0.5000 0.0517; neighbours 8 O at 2.58–2.70 Å
Mg ×2 at 0.0000 0.0000 0.0000; neighbours 4 O at 2.00 Å
V ×4 at 0.0000 0.0000 0.1127; neighbours 4 O at 2.00 Å, 1 As at 2.92 Å
Fe ×4 at 0.0000 0.5000 0.7500; neighbours 4 As at 2.45 Å, 4 Fe at 2.82 Å
As ×4 at 0.0000 0.0000 0.2049; neighbours 4 Fe at 2.45 Å, 1 V at 2.92 Å, 4 Sr at 3.14 Å
O ×8 at 0.5000 0.0000 0.1091; neighbours 2 V at 2.00 Å, 4 Sr at 2.59–2.70 Å
O ×4 at 0.5000 0.0000 0.0000; neighbours 2 Mg at 2.00 Å, 4 Sr at 2.58 Å
Volume 252.1 Å³ per formula unit, formation energy −810 kcal/mol

## Polymorphs of RuIr (±1.3 kJ/mol)

A) R-3m, 27.5 Å³ per formula unit, energy above the lowest 5.5 kJ/mol
   Ir: 6 Ir at 2.69 Å, 6 Ru at 2.69 Å
   Ru: 6 Ru at 2.69 Å, 6 Ir at 2.69 Å
B) P-6m2, 27.4 Å³ per formula unit, energy above the lowest 0.0 kJ/mol
   Ir: 6 Ru at 2.67 Å, 6 Ir at 2.71 Å
   Ru: 6 Ir at 2.67 Å, 6 Ru at 2.71 Å

## E2RuIr, E = Nd, Pm, Gd, Tb, Dy and Ho, space group Fm-3m (No. 225) (±0.05 eV/atom)

compound  a (Å)  volume per formula unit (Å³)  shortest distance from E (Å)  energy of formation (eV/atom)
Nd2RuIr   6.938  83.5                          3.00                          -0.369
Pm2RuIr   6.900  82.1                          2.99                          -0.408
Gd2RuIr   6.831  79.7                          2.96                          -0.461
Tb2RuIr   6.788  78.2                          2.94                          -0.538
Dy2RuIr   6.750  76.9                          2.92                          -0.586
Ho2RuIr   6.721  75.9                          2.91                          -0.625

## Crystal structure (±5 kJ/mol per atom)

RuIrCd
Space group F-43m (No. 216), 12 atoms in the conventional cell
Cell: a = 5.996 Å
Cd ×4 at 0.7500 0.7500 0.2500
Ir ×4 at 0.2500 0.2500 0.7500
Ru ×4 at 0.5000 0.5000 0.5000
Volume 53.9 Å³ per formula unit, formation energy 214 kJ/mol

## Lowest-energy products of mixtures of solids, 0 K

IrS2 + Nd2S3: no products of lower energy found
2 FeF3 + Ni -> 2 FeF2 + NiF2   -23 ± 4 kcal/mol
8 As2O3 + 12 Mn -> 10 As + 3 Mn3O4 + 3 MnAs2O4   -521 ± 18 kcal/mol
Ta2O5 + Fe: no products of lower energy found
3 SnI2 + 2 PI3 -> 2 P + 3 SnI4   -28 ± 8 kcal/mol
Bi2Te3 + SrTe: no products of lower energy found
NaBr + Cd: no products of lower energy found
6 Sb2O5 + 12 Cs2O -> Cs3Sb5O14 + 7 Cs3SbO4   -811 ± 15 kcal/mol
HfO2 + Sb2O5: no products of lower energy found
TbI3 + NaI: no products of lower energy found

IrS2 + 2 Ba = Ir + 2 BaS   -814 ± 16 kJ/mol
Al2S3 + 2 La = 2 Al + La2S3   -563 ± 20 kJ/mol
PrN + AlN: no products of lower energy found
UCl6 + NdCl3: no products of lower energy found
WO3 + 3 Be = W + 3 BeO   -981 ± 13 kJ/mol
ScF3 + InF3: no products of lower energy found

8 IrS2 + 24 P2S3 ⟶ 5 P4S7 + 5 P4S9 + 8 IrPS
Formation energies (eV): IrS2 -1.378; P2S3 -1.053; P4S7 -2.478; P4S9 -2.700; IrPS -2.480.
ΔE = 5×(-2.478) + 5×(-2.700) + 8×(-2.480) − 8×(-1.378) − 24×(-1.053) ≈ -9.43 ± 0.9 eV

PdSe + BaSe: no products of lower energy found

SnTe + TiTe2: no products of lower energy found